## Relaxed crystal structures (calculated, ±1.2 kcal/mol per atom)

### NaBeSb
Space group P6_3/mmc (No. 194), 6 atoms in the conventional cell
Cell: a = 4.128 Å, c = 9.179 Å
Na ×2 at 0.0000 0.0000 0.5000; neighbours 6 Sb at 3.31 Å, 6 Na at 4.13 Å
Be ×2 at 0.3333 0.6667 0.7500; neighbours 3 Sb at 2.38 Å
Sb ×2 at 0.6667 0.3333 0.7500; neighbours 3 Be at 2.38 Å, 6 Na at 3.31 Å
Volume 67.7 Å³ per formula unit, formation energy -21 kcal/mol

### Be2Nb3
Space group P4/mbm (No. 127), 10 atoms in the conventional cell
Cell: a = 6.497 Å, c = 3.344 Å
Be ×4 at 0.3861 0.8861 0.0000; neighbours 1 Be at 2.09 Å, 8 Nb at 2.53–2.62 Å
Nb ×2 at 0.0000 0.0000 0.0000; neighbours 4 Be at 2.62 Å, 10 Nb at 2.91–3.34 Å
Nb ×4 at 0.1793 0.6793 0.5000; neighbours 6 Be at 2.53–2.57 Å, 11 Nb at 2.91–3.38 Å
Volume 70.6 Å³ per formula unit, formation energy -17 kcal/mol

### BeNb4
Space group Fddd (No. 70), 40 atoms in the conventional cell, origin choice 2
Cell: a = 5.998 Å, b = 10.464 Å, c = 10.685 Å
Be ×8 at 0.6250 0.6250 0.6250; neighbours 8 Nb at 2.33–2.55 Å
Nb ×32 at 0.2798 0.2148 0.2331; neighbours 2 Be at 2.33–2.55 Å, 13 Nb at 2.64–3.76 Å
Volume 83.8 Å³ per formula unit, formation energy 32 kcal/mol

### Be2Nb
Space group Fd-3m (No. 227), 24 atoms in the conventional cell, origin choice 2
Cell: a = 6.512 Å
Be ×16 at 0.2500 0.5000 0.7500; neighbours 6 Be at 2.30 Å, 6 Nb at 2.70 Å
Nb ×8 at 0.1250 0.6250 0.1250; neighbours 12 Be at 2.70 Å, 4 Nb at 2.82 Å
Volume 34.5 Å³ per formula unit, formation energy -13 kcal/mol

### Be3Nb
Space group R-3m (No. 166), 36 atoms in the conventional cell
Cell: a = 4.551 Å, c = 20.987 Å
Be ×3 at 0.6667 0.3333 0.8333; neighbours 6 Be at 2.24 Å, 6 Nb at 2.69 Å
Be ×6 at 0.6667 0.3333 0.6678; neighbours 6 Be at 2.15 Å, 3 Nb at 2.63 Å
Be ×18 at 0.8362 0.1638 0.7479; neighbours 7 Be at 2.15–2.32 Å, 5 Nb at 2.59–2.84 Å
Nb ×3 at 0.0000 0.0000 0.0000; neighbours 18 Be at 2.63–2.84 Å, 2 Nb at 2.94 Å
Nb ×6 at 0.3333 0.6667 0.8067; neighbours 12 Be at 2.59–2.69 Å, 4 Nb at 2.86–2.94 Å
Volume 41.8 Å³ per formula unit, formation energy -22 kcal/mol

### Be15Nb6Ni8
Space group Fm-3m (No. 225), 116 atoms in the conventional cell
Cell: a = 10.672 Å
Be ×32 at 0.8265 0.3265 0.3265; neighbours 6 Be at 2.18–2.31 Å, 3 Ni at 2.31 Å, 3 Nb at 2.64 Å
Be ×24 at 0.5000 0.2500 0.2500; neighbours 4 Be at 2.18 Å, 4 Ni at 2.33 Å, 4 Nb at 2.72 Å
Be ×4 at 0.5000 0.0000 0.0000; neighbours 8 Ni at 2.26 Å, 6 Nb at 3.18 Å
Nb ×24 at 0.7976 0.5000 0.5000; neighbours 4 Ni at 2.63 Å, 9 Be at 2.64–3.18 Å, 4 Nb at 3.05 Å
Ni ×32 at 0.6222 0.1222 0.1222; neighbours 7 Be at 2.26–2.33 Å, 3 Ni at 2.61 Å, 3 Nb at 2.63 Å
Volume 303.9 Å³ per formula unit, formation energy -249 kcal/mol

* * *

## Relaxed crystal structures (±0.05 eV/atom)

### BeNbRu2
Space group Fm-3m (No. 225), 16 atoms in the conventional cell
Cell: a = 5.986 Å
Be ×4 at 0.5000 0.5000 0.5000; neighbours 8 Ru at 2.59 Å, 6 Nb at 2.99 Å
Nb ×4 at 0.0000 0.0000 0.0000; neighbours 8 Ru at 2.59 Å, 6 Be at 2.99 Å
Ru ×8 at 0.2500 0.2500 0.2500; neighbours 4 Nb at 2.59 Å, 4 Be at 2.59 Å, 6 Ru at 2.99 Å
Volume 53.6 Å³ per formula unit, formation energy -0.283 eV/atom
Same arrangement of atoms: Zr2ReIr, Zr2IrCu, TiMn2Ga, RbK2Bi

### Be4TiNb
Space group F-43m (No. 216), 24 atoms in the conventional cell
Cell: a = 6.457 Å
Ti ×4 at 0.0000 0.0000 0.0000; neighbours 12 Be at 2.68 Å, 4 Nb at 2.80 Å
Be ×16 at 0.8753 0.3753 0.1247; neighbours 6 Be at 2.28 Å, 3 Nb at 2.68 Å, 3 Ti at 2.68 Å
Nb ×4 at 0.7500 0.2500 0.7500; neighbours 12 Be at 2.68 Å, 4 Ti at 2.80 Å
Volume 67.3 Å³ per formula unit, formation energy -0.163 eV/atom
Same arrangement of atoms: DyErMn4, NdCu4Ag, HfZrW4, YbCu4Tl